# Crystal structures (computed, from a machine-learned potential, ±0.03 eV/atom)

V3P2O8
Space group P2_1/c (No. 14), 26 atoms in the conventional cell
Cell: a = 5.984 Å, b = 4.795 Å, c = 10.370 Å, β = 91.47 °
V ×4 at 0.7449 0.4894 0.2736; neighbours 6 O at 2.09–2.21 Å
V ×2 at 0.0000 0.0000 0.5000; neighbours 6 O at 2.14–2.15 Å
P ×4 at 0.7499 0.5765 0.5951; neighbours 4 O at 1.52–1.59 Å
O ×4 at 0.5544 0.6932 0.6702; neighbours 1 P at 1.53 Å, 2 V at 2.09–2.17 Å
O ×4 at 0.7559 0.8134 0.9564; neighbours 1 P at 1.53 Å, 2 V at 2.12–2.14 Å
O ×4 at 0.7703 0.2606 0.6019; neighbours 1 P at 1.52 Å, 2 V at 2.15 Å
O ×4 at 0.9584 0.7292 0.6617; neighbours 1 P at 1.59 Å, 3 V at 2.14–2.21 Å
Volume 148.7 Å³ per formula unit, formation energy −2.448 eV/atom

V3P2O8
Space group P-1 (No. 2), 52 atoms in the conventional cell
Cell: a = 8.433 Å, b = 9.112 Å, c = 9.567 Å, α = 118.27 °, β = 93.18 °, γ = 113.63 °
V ×2 at 0.9809 0.2359 0.4895; neighbours 6 O at 2.08–2.25 Å
V ×2 at 0.0745 0.3959 0.9050; neighbours 6 O at 2.03–2.29 Å, 1 P at 2.29 Å, 1 V at 2.72 Å
V ×2 at 0.1124 0.1661 0.1563; neighbours 5 O at 2.03–2.28 Å, 1 V at 2.81 Å
V ×2 at 0.3816 0.7840 0.3260; neighbours 6 O at 1.81–2.14 Å
V ×2 at 0.5366 0.9025 0.8389; neighbours 6 O at 2.05–2.59 Å
V ×2 at 0.3902 0.4807 0.7397; neighbours 6 O at 2.07–2.30 Å
P ×2 at 0.1518 0.6620 0.8968; neighbours 3 O at 1.54–1.58 Å, 1 V at 2.29 Å
P ×2 at 0.2946 0.5715 0.4587; neighbours 4 O at 1.52–1.55 Å
P ×2 at 0.2223 0.0451 0.3914; neighbours 4 O at 1.51–1.54 Å
P ×2 at 0.3103 0.1711 0.8778; neighbours 4 O at 1.54–1.58 Å
O ×2 at 0.0556 0.8606 0.3425; neighbours 1 P at 1.52 Å, 2 V at 2.15 Å
O ×2 at 0.0027 0.7217 0.9391; neighbours 1 P at 1.56 Å, 2 V at 2.10–2.20 Å
O ×2 at 0.2488 0.7292 0.4906; neighbours 1 P at 1.53 Å, 2 V at 2.09–2.12 Å
O ×2 at 0.1756 0.6308 0.1508; neighbours 3 V at 1.81–2.09 Å
O ×2 at 0.1274 0.4914 0.7217; neighbours 1 P at 1.58 Å, 3 V at 2.09–2.29 Å
O ×2 at 0.3204 0.8417 0.9314; neighbours 1 P at 1.54 Å, 2 V at 2.06–2.08 Å
O ×2 at 0.1242 0.3787 0.3803; neighbours 1 P at 1.52 Å, 2 V at 2.06–2.10 Å
O ×2 at 0.1240 0.9879 0.7856; neighbours 1 P at 1.54 Å, 2 V at 2.21–2.25 Å
O ×2 at 0.4162 0.6268 0.6183; neighbours 1 P at 1.52 Å, 2 V at 2.10–2.12 Å
O ×2 at 0.2162 0.2172 0.5274; neighbours 1 P at 1.51 Å, 2 V at 2.07–2.08 Å
O ×2 at 0.3961 0.5642 0.3268; neighbours 1 P at 1.55 Å, 2 V at 2.06 Å
O ×2 at 0.3036 0.3381 0.8779; neighbours 1 P at 1.55 Å, 2 V at 2.19–2.22 Å
O ×2 at 0.6062 0.9567 0.5481; neighbours 1 P at 1.54 Å, 2 V at 2.03–2.14 Å
O ×2 at 0.5457 0.8704 0.1985; neighbours 1 P at 1.54 Å, 2 V at 2.06–2.59 Å
O ×2 at 0.2354 0.0572 0.2378; neighbours 1 P at 1.53 Å, 2 V at 2.03–2.05 Å
O ×2 at 0.6389 0.7693 0.9348; neighbours 1 P at 1.58 Å, 3 V at 2.21–2.30 Å
Volume 141.3 Å³ per formula unit, formation energy −2.347 eV/atom